Na3AlZrSiP2O12 polymorphs (computed, ±13 kJ/mol)

1) Cc, 247.5 Å³ per formula unit, relative energy 0.0 kJ/mol; a = 15.370 Å, b = 8.715 Å, c = 9.134 Å, β = 126.0 °
   Na: 6 to 8 O at 2.29–2.98 Å
   Zr: 6 O at 2.00–2.15 Å
   Al: 5 O at 1.74–2.00 Å
   Si: 4 O at 1.61 Å
   P: 4 O at 1.51–1.56 Å
   O: 0 to 1 Si at 1.61 Å, 0 to 1 Al at 1.74–2.00 Å, 1 to 3 Na at 2.29–2.98 Å, 0 to 1 P at 1.51–1.56 Å, 0 to 1 Zr at 2.00–2.15 Å
2) Cc, 242.2 Å³ per formula unit, relative energy 17.2 kJ/mol; a = 15.280 Å, b = 8.778 Å, c = 21.672 Å, β = 90.0 °
   Na: 6 to 8 O at 2.27–2.98 Å
   Zr: 6 O at 1.96–2.16 Å
   Al: 6 O at 1.85–2.11 Å
   Si: 4 O at 1.61–1.66 Å
   P: 4 O at 1.51–1.56 Å
   O: 0 to 1 P at 1.51–1.56 Å, 0 to 1 Al at 1.85–2.11 Å, 0 to 3 Na at 2.27–2.98 Å, 0 to 1 Si at 1.61–1.66 Å, 0 to 1 Zr at 1.96–2.16 Å

Na3Au polymorphs (±0.6 kcal/mol)

1) Fm-3m, 95.1 Å³ per formula unit, relative energy 0.0 kcal/mol
   Na: 10 Na at 3.14–3.62 Å, 4 Au at 3.14 Å
   Na: 8 Na at 3.14 Å, 6 Au at 3.62 Å
   Au: 14 Na at 3.14–3.62 Å

2) I4/mmm, 95.3 Å³ per formula unit, relative energy 0.0 kcal/mol
   Na: 4 Au at 3.14 Å, 10 Na at 3.14–3.63 Å
   Na: 8 Na at 3.14 Å, 6 Au at 3.62 Å
   Au: 14 Na at 3.14–3.63 Å

3) P6_3/mmc, 98.3 Å³ per formula unit, relative energy 0.1 kcal/mol
   Na: 8 Na at 3.09–3.52 Å, 4 Au at 3.15–3.31 Å
   Au: 12 Na at 3.15–3.31 Å

Na3BiO3 polymorphs (±1.1 kcal/mol)

A) P-1, 121.8 Å³ per formula unit, energy above the lowest 5.5 kcal/mol; a = 9.883 Å, b = 10.074 Å, c = 11.618 Å, α = 115.1 °, β = 106.3 °, γ = 95.4 °
   Na: 4 to 6 O at 2.23–2.94 Å
   Bi: 3 O at 2.02–2.09 Å
   O: 1 Bi at 2.02–2.09 Å, 4 to 5 Na at 2.23–2.94 Å
B) I-43m, 109.8 Å³ per formula unit, energy above the lowest 0.0 kcal/mol; a = 9.578 Å
   Na: 5 O at 2.33–2.45 Å
   Bi: 3 O at 2.05 Å
   O: 1 Bi at 2.05 Å, 5 Na at 2.33–2.45 Å